# K2S with sulfides of group 13 (computed, ±2 kcal/mol)

element  reaction                reaction energy per formula unit formed (kcal/mol)
B        B2S3 + K2S -> 2 KBS2    -18
Ga       Ga2S3 + K2S -> 2 KGaS2  -24
In       In2S3 + K2S -> 2 KInS2  -20


# B2O3 with oxides of the alkali metals (±5 kcal/mol)

element  reaction                 reaction energy per formula unit formed (kcal/mol)
Li       Li2O + 2 B2O3 → Li2B4O7  -53
Na       Na2O + 2 B2O3 → Na2B4O7  -79
K        K2O + 2 B2O3 → K2B4O7    -104
Rb       Rb2O + 2 B2O3 → Rb2B4O7  -107


# KCl with chlorides of the alkaline earth metals (±0.05 eV)

| element | reaction | energy per formula unit of product (eV) | change in volume (%) |
| --- | --- | --- | --- |
| Be | BeCl2 + 2 KCl = K2BeCl4 | -0.46 | -5.2 |
| Mg | MgCl2 + 2 KCl = K2MgCl4 | -0.09 | -1.1 |
| Sr | SrCl2 + 2 KCl = K2SrCl4 | 0.08 | -8.8 |